## Relaxed crystal structures (calculated, ±0.05 eV per atom)

### LaSiO3F
Space group P-62c (No. 190), 36 atoms in the conventional cell
Cell: a = 7.051 Å, c = 10.835 Å
La ×6 at 0.6451 0.0000 0.0000
Si ×6 at 0.2720 0.0459 0.2500
O ×6 at 0.1946 0.2354 0.2500
O ×12 at 0.3953 0.0760 0.1228
F ×2 at 0.0000 0.0000 0.0000
F ×4 at 0.3333 0.6667 0.0739
Volume 77.7 Å³ per formula unit, formation energy -22.39 eV per formula unit

---

### K2ZnCr4H4O16
Space group P-1 (No. 2), 27 atoms in the conventional cell
Cell: a = 6.588 Å, b = 7.723 Å, c = 7.872 Å, α = 87.92 °, β = 80.37 °, γ = 64.93 °
K ×2 at 0.6969 0.7449 0.1831
Zn ×1 at 0.0000 0.0000 0.5000
Cr ×2 at 0.2790 0.4995 0.3356
Cr ×2 at 0.7470 0.2047 0.1572
H ×2 at 0.7312 0.8484 0.6165
H ×2 at 0.8095 0.9017 0.7747
O ×2 at 0.1483 0.4775 0.1888
O ×2 at 0.8328 0.2836 0.5821
O ×2 at 0.2840 0.3440 0.4812
O ×2 at 0.5663 0.4422 0.2394
O ×2 at 0.9841 0.2068 0.0671
O ×2 at 0.6258 0.1473 0.0222
O ×2 at 0.7877 0.0541 0.3147
O ×2 at 0.7515 0.9519 0.6689
Volume 357.4 Å³ per formula unit, formation energy -44.62 eV per formula unit

* * *

## Relaxed crystal structure (±0.03 eV per atom)

### Na5Li3V8O24
Space group P1 (No. 1), 40 atoms in the conventional cell
Cell: a = 5.824 Å, b = 6.841 Å, c = 13.427 Å, α = 90.78 °, β = 100.50 °, γ = 104.54 °
Na ×1 at 0.0987 0.7128 0.8556
Na ×1 at 0.6074 0.7064 0.3526
Na ×1 at 0.3948 0.2950 0.6484
Na ×1 at 0.9015 0.2925 0.1455
Na ×1 at 0.7897 0.0809 0.5412
Li ×1 at 0.2933 0.0876 0.0426
Li ×1 at 0.7054 0.9141 0.9595
Li ×1 at 0.2052 0.9101 0.4534
V ×1 at 0.8517 0.6194 0.5983
V ×1 at 0.3516 0.6202 0.0978
V ×1 at 0.0609 0.1973 0.8159
V ×1 at 0.5522 0.1954 0.3039
V ×1 at 0.6520 0.3824 0.9041
V ×1 at 0.1545 0.3836 0.3985
V ×1 at 0.4374 0.8008 0.6934
V ×1 at 0.9435 0.8042 0.1900
O ×1 at 0.7318 0.3924 0.5444
O ×1 at 0.2466 0.3898 0.0445
O ×1 at 0.0010 0.0816 0.7032
O ×1 at 0.4917 0.0954 0.1874
O ×1 at 0.7582 0.6130 0.9574
O ×1 at 0.2581 0.6153 0.4500
O ×1 at 0.5025 0.9046 0.8094
O ×1 at 0.0054 0.9101 0.3055
O ×1 at 0.1393 0.6319 0.6791
O ×1 at 0.6423 0.6435 0.1778
O ×1 at 0.8578 0.3554 0.8230
O ×1 at 0.3574 0.3578 0.3157
O ×1 at 0.3608 0.3594 0.8250
O ×1 at 0.8575 0.3512 0.3218
O ×1 at 0.6454 0.6527 0.6781
O ×1 at 0.1432 0.6459 0.1781
O ×1 at 0.8772 0.7818 0.5083
O ×1 at 0.3663 0.7890 0.0106
O ×1 at 0.0448 0.0265 0.9022
O ×1 at 0.5235 0.0146 0.3847
O ×1 at 0.6380 0.2122 0.9906
O ×1 at 0.1550 0.2189 0.4872
O ×1 at 0.4387 0.9755 0.6096
O ×1 at 0.9579 0.9791 0.1059
Volume 508.1 Å³ per formula unit, formation energy -96.59 eV per formula unit